## Crystal structures (calculated, from a machine-learned potential, ±3 kJ/mol per atom)

### Li3Mo2P3O12
Space group C2/m (No. 12), 80 atoms in the conventional cell
Cell: a = 8.250 Å, b = 5.471 Å, c = 18.255 Å, β = 90.14 °
Li ×4 at 0.0000 0.0000 0.8319; neighbours 6 O at 2.05–2.23 Å
Li ×4 at 0.6672 0.0000 0.9077; neighbours 4 O at 1.88–2.06 Å
Li ×4 at 0.6643 0.0000 0.2428; neighbours 4 O at 1.91–2.08 Å
Mo ×2 at 0.5000 0.5000 0.5000; neighbours 6 O at 2.06–2.12 Å
Mo ×2 at 0.5000 0.5000 0.0000; neighbours 6 O at 2.09–2.12 Å
Mo ×4 at 0.9962 0.0000 0.3372; neighbours 6 O at 2.05–2.13 Å
P ×4 at 0.3463 0.0000 0.2555; neighbours 4 O at 1.50–1.57 Å
P ×4 at 0.3519 0.0000 0.9194; neighbours 4 O at 1.50–1.56 Å
P ×4 at 0.3529 0.0000 0.5828; neighbours 4 O at 1.50–1.56 Å
O ×8 at 0.5359 0.2255 0.7430; neighbours 1 P at 1.57 Å, 2 Li at 2.08–2.23 Å, 1 Mo at 2.11 Å
O ×8 at 0.4668 0.7726 0.5813; neighbours 1 P at 1.56 Å, 2 Mo at 2.12 Å
O ×8 at 0.4683 0.7750 0.9195; neighbours 1 P at 1.56 Å, 2 Li at 2.06–2.21 Å, 1 Mo at 2.12 Å
O ×4 at 0.7576 0.0000 0.6759; neighbours 1 P at 1.52 Å, 1 Mo at 2.05 Å
O ×4 at 0.7529 0.0000 0.4841; neighbours 1 P at 1.50 Å, 1 Mo at 2.06 Å
O ×4 at 0.7474 0.0000 0.0094; neighbours 1 P at 1.54 Å, 1 Li at 1.97 Å, 1 Mo at 2.09 Å
O ×4 at 0.7555 0.0000 0.1468; neighbours 1 P at 1.50 Å, 2 Li at 1.91–2.05 Å
O ×4 at 0.7409 0.0000 0.3456; neighbours 1 P at 1.52 Å, 1 Li at 1.98 Å, 1 Mo at 2.11 Å
O ×4 at 0.2454 0.0000 0.1870; neighbours 1 P at 1.50 Å, 2 Li at 1.88–2.05 Å
Volume 206.0 Å³ per formula unit, formation energy −4567 kJ/mol

---

### Li2MoP8O24
Space group P1 (No. 1), 35 atoms in the conventional cell
Cell: a = 6.999 Å, b = 7.301 Å, c = 9.667 Å, α = 98.54 °, β = 109.05 °, γ = 110.37 °
Li ×1 at 0.0264 0.0121 0.9852; neighbours 6 O at 1.86–2.41 Å
Li ×1 at 0.1832 0.9650 0.7540; neighbours 6 O at 1.97–2.18 Å
Mo ×1 at 0.8047 0.0437 0.2411; neighbours 6 O at 1.88–1.99 Å
P ×1 at 0.5015 0.2941 0.3018; neighbours 4 O at 1.45–1.59 Å
P ×1 at 0.0164 0.3171 0.8049; neighbours 4 O at 1.45–1.66 Å
P ×1 at 0.2565 0.7265 0.0199; neighbours 4 O at 1.45–1.59 Å
P ×1 at 0.4876 0.6943 0.6707; neighbours 4 O at 1.48–1.57 Å
P ×1 at 0.2999 0.2415 0.5243; neighbours 4 O at 1.44–1.58 Å
P ×1 at 0.7218 0.2710 0.9796; neighbours 4 O at 1.45–1.59 Å
P ×1 at 0.9905 0.6827 0.2083; neighbours 4 O at 1.45–1.60 Å
P ×1 at 0.7157 0.7362 0.4710; neighbours 4 O at 1.45–1.63 Å
O ×1 at 0.0906 0.2256 0.3901; neighbours 1 P at 1.56 Å, 1 Mo at 1.88 Å
O ×1 at 0.7810 0.4918 0.0809; neighbours 2 P at 1.58 Å
O ×1 at 0.9692 0.3558 0.6571; neighbours 1 P at 1.45 Å
O ×1 at 0.8567 0.1760 0.0836; neighbours 1 P at 1.56 Å, 1 Mo at 1.98 Å, 1 Li at 2.27 Å
O ×1 at 0.4047 0.4580 0.6431; neighbours 2 P at 1.57 Å
O ×1 at 0.6909 0.2397 0.2999; neighbours 1 P at 1.52 Å, 1 Mo at 1.96 Å
O ×1 at 0.9317 0.8609 0.1730; neighbours 1 P at 1.55 Å, 1 Mo at 1.99 Å, 1 Li at 2.41 Å
O ×1 at 0.3166 0.7603 0.6966; neighbours 1 P at 1.51 Å, 1 Li at 2.12 Å
O ×1 at 0.0445 0.6641 0.3617; neighbours 1 P at 1.45 Å
O ×1 at 0.5148 0.8580 0.1006; neighbours 1 P at 1.56 Å, 1 Mo at 1.88 Å
O ×1 at 0.7471 0.9042 0.3939; neighbours 1 P at 1.52 Å, 1 Mo at 1.98 Å
O ×1 at 0.1937 0.6982 0.1614; neighbours 2 P at 1.59 Å
O ×1 at 0.5152 0.7332 0.5218; neighbours 2 P at 1.57–1.63 Å
O ×1 at 0.2358 0.5155 0.9421; neighbours 2 P at 1.55–1.66 Å
O ×1 at 0.1264 0.8127 0.9233; neighbours 1 P at 1.45 Å, 2 Li at 1.92–2.18 Å
O ×1 at 0.5848 0.5327 0.3296; neighbours 2 P at 1.58–1.60 Å
O ×1 at 0.4801 0.2622 0.4563; neighbours 2 P at 1.58–1.59 Å
O ×1 at 0.6826 0.8067 0.8198; neighbours 1 P at 1.48 Å, 1 Li at 2.20 Å
O ×1 at 0.4826 0.1518 0.9123; neighbours 1 P at 1.45 Å, 1 Li at 1.97 Å
O ×1 at 0.2614 0.0794 0.5945; neighbours 1 P at 1.44 Å, 1 Li at 2.00 Å
O ×1 at 0.2899 0.1847 0.1693; neighbours 1 P at 1.45 Å, 1 Li at 1.93 Å
O ×1 at 0.0532 0.1377 0.8340; neighbours 1 P at 1.47 Å, 2 Li at 1.86–2.00 Å
O ×1 at 0.8952 0.7387 0.6002; neighbours 1 P at 1.45 Å, 1 Li at 2.00 Å
O ×1 at 0.8256 0.3284 0.8634; neighbours 2 P at 1.56–1.63 Å
Volume 418.2 Å³ per formula unit, formation energy −7543 kJ/mol

---

### LiMo2P2O9
Space group Pnma (No. 62), 56 atoms in the conventional cell
Cell: a = 14.254 Å, b = 6.512 Å, c = 7.577 Å
Li ×4 at 0.7573 0.2500 0.4531; neighbours 3 O at 1.95–2.22 Å
Mo ×4 at 0.8784 0.2500 0.8587; neighbours 6 O at 1.91–2.12 Å
Mo ×4 at 0.0000 0.0000 0.5000; neighbours 6 O at 2.08–2.10 Å
P ×4 at 0.9306 0.7500 0.8563; neighbours 4 O at 1.51–1.56 Å
P ×4 at 0.6891 0.2500 0.8768; neighbours 4 O at 1.53–1.55 Å
O ×8 at 0.3697 0.5538 0.1144; neighbours 1 P at 1.53 Å, 1 Mo at 2.08 Å
O ×4 at 0.4745 0.7500 0.8319; neighbours 1 P at 1.56 Å, 2 Mo at 2.10 Å
O ×4 at 0.9455 0.2500 0.6398; neighbours 3 Mo at 1.91–2.09 Å
O ×4 at 0.7527 0.2500 0.7102; neighbours 1 P at 1.55 Å, 1 Li at 1.95 Å, 1 Mo at 2.12 Å
O ×8 at 0.3668 0.9347 0.6247; neighbours 1 P at 1.51 Å, 1 Mo at 2.06 Å, 1 Li at 2.22 Å
O ×4 at 0.9882 0.2500 0.0155; neighbours 1 P at 1.51 Å, 1 Mo at 1.97 Å
O ×4 at 0.7352 0.7500 0.5232; neighbours 1 P at 1.55 Å, 1 Mo at 2.04 Å
Volume 175.8 Å³ per formula unit, formation energy −2998 kJ/mol


## Crystal structures (±0.03 eV per atom)

LiMoP2O8
Space group P2_1/c (No. 14), 48 atoms in the conventional cell
Cell: a = 4.839 Å, b = 16.998 Å, c = 8.080 Å, β = 119.02 °
Li ×4 at 0.3436 0.8854 0.0942
Mo ×4 at 0.7192 0.8694 0.5321
P ×4 at 0.6003 0.2887 0.7303
P ×4 at 0.9658 0.4550 0.2047
O ×4 at 0.9217 0.3003 0.9144
O ×4 at 0.6538 0.8108 0.7073
O ×4 at 0.5634 0.3355 0.5688
O ×4 at 0.3409 0.9293 0.4755
O ×4 at 0.2459 0.4251 0.1812
O ×4 at 0.9809 0.0661 0.8846
O ×4 at 0.4438 0.8006 0.3112
O ×4 at 0.0292 0.4517 0.8151
Volume 145.3 Å³ per formula unit, formation energy -27.42 eV per formula unit

Li2MoP2O8
Space group Cc (No. 9), 52 atoms in the conventional cell
Cell: a = 9.065 Å, b = 4.618 Å, c = 13.712 Å, β = 97.68 °
Li ×4 at 0.3308 0.0346 0.3349
Li ×4 at 0.0080 0.0584 0.2405
Mo ×4 at 0.4979 0.5026 0.0025
P ×4 at 0.3402 0.0267 0.1194
P ×4 at 0.1577 0.5123 0.3852
O ×4 at 0.3859 0.8396 0.0339
O ×4 at 0.3114 0.3445 0.9173
O ×4 at 0.1793 0.1272 0.0877
O ×4 at 0.1675 0.6859 0.8000
O ×4 at 0.4414 0.7021 0.6252
O ×4 at 0.1091 0.6622 0.9717
O ×4 at 0.0417 0.2372 0.8695
O ×4 at 0.3583 0.1342 0.7149
Volume 142.2 Å³ per formula unit, formation energy -31.08 eV per formula unit

LiMo2P3O13
Space group P-1 (No. 2), 38 atoms in the conventional cell
Cell: a = 6.377 Å, b = 7.454 Å, c = 11.075 Å, α = 75.98 °, β = 85.96 °, γ = 79.19 °
Li ×2 at 0.2039 0.5714 0.8056
Mo ×2 at 0.2095 0.2030 0.0907
Mo ×2 at 0.2441 0.1969 0.5947
P ×2 at 0.8789 0.5261 0.6887
P ×2 at 0.7442 0.2012 0.6633
P ×2 at 0.7312 0.0712 0.1117
O ×2 at 0.8745 0.6179 0.7969
O ×2 at 0.9272 0.2172 0.5680
O ×2 at 0.8886 0.5415 0.3408
O ×2 at 0.7745 0.8956 0.2163
O ×2 at 0.1097 0.7960 0.8874
O ×2 at 0.2515 0.3517 0.4190
O ×2 at 0.2373 0.6494 0.2565
O ×2 at 0.2116 0.3646 0.9552
O ×2 at 0.2548 0.9835 0.0130
O ×2 at 0.2339 0.9893 0.2513
O ×2 at 0.3142 0.9805 0.5745
O ×2 at 0.5146 0.1941 0.1271
O ×2 at 0.5293 0.2680 0.6035
Volume 250.8 Å³ per formula unit, formation energy -43.83 eV per formula unit

Li2MoP5O15
Space group P2_1/m (No. 11), 46 atoms in the conventional cell
Cell: a = 5.191 Å, b = 13.775 Å, c = 8.598 Å, β = 103.20 °
Li ×4 at 0.6972 0.3543 0.1198
Mo ×2 at 0.0000 0.0000 0.5000
P ×4 at 0.4898 0.8557 0.4804
P ×2 at 0.1497 0.2500 0.0054
P ×4 at 0.8682 0.4139 0.8269
O ×4 at 0.0305 0.5076 0.2636
O ×4 at 0.6457 0.0787 0.4242
O ×4 at 0.7376 0.0608 0.9553
O ×2 at 0.4567 0.7500 0.5441
O ×4 at 0.2253 0.1271 0.5131
O ×4 at 0.1054 0.3395 0.8839
O ×4 at 0.6683 0.1513 0.6977
O ×2 at 0.4331 0.2500 0.0880
O ×2 at 0.0525 0.7500 0.8974
Volume 299.3 Å³ per formula unit, formation energy -54.92 eV per formula unit